Relaxed crystal structure (computed, machine-learned potential, ±3 kJ/mol per atom)

Sr2Mg2V3O14
Space group P2_1/c (No. 14), 84 atoms in the conventional cell
Cell: a = 6.718 Å, b = 15.326 Å, c = 11.085 Å, β = 96.83 °
Sr ×4 at 0.8293 0.8611 0.9791; neighbours 9 O at 2.50–3.20 Å
Sr ×4 at 0.4337 0.0075 0.6941; neighbours 9 O at 2.48–2.91 Å
Mg ×4 at 0.1415 0.6754 0.0787; neighbours 6 O at 2.00–2.26 Å
Mg ×4 at 0.5109 0.7264 0.7289; neighbours 5 O at 1.99–2.12 Å
V ×4 at 0.0516 0.7156 0.8264; neighbours 4 O at 1.68–1.81 Å
V ×4 at 0.9478 0.4859 0.2126; neighbours 5 O at 1.68–2.53 Å
V ×4 at 0.6321 0.6430 0.0283; neighbours 4 O at 1.68–1.77 Å
O ×4 at 0.8998 0.9300 0.1845; neighbours 1 V at 1.68 Å, 2 Sr at 2.50–2.91 Å
O ×4 at 0.8135 0.7527 0.7954; neighbours 1 V at 1.69 Å, 1 Mg at 2.12 Å, 1 Sr at 2.62 Å
O ×4 at 0.1453 0.7765 0.9458; neighbours 1 V at 1.68 Å, 1 Mg at 2.14 Å, 1 Sr at 2.55 Å
O ×4 at 0.1942 0.7304 0.7096; neighbours 1 V at 1.71 Å, 2 Mg at 2.05–2.11 Å
O ×4 at 0.0921 0.6090 0.8956; neighbours 2 V at 1.81–1.88 Å, 1 Mg at 2.26 Å
O ×4 at 0.0997 0.5639 0.1661; neighbours 1 V at 1.69 Å, 1 Mg at 2.00 Å, 1 Sr at 2.48 Å
O ×4 at 0.6940 0.5368 0.0405; neighbours 2 V at 1.68–2.53 Å, 2 Sr at 2.67 Å
O ×4 at 0.7729 0.9710 0.7948; neighbours 1 V at 1.70 Å, 2 Sr at 2.48–2.64 Å
O ×4 at 0.4552 0.6620 0.1315; neighbours 1 V at 1.77 Å, 2 Mg at 2.03–2.13 Å, 1 Sr at 2.70 Å
O ×4 at 0.5202 0.6580 0.8834; neighbours 1 V at 1.71 Å, 1 Mg at 2.00 Å, 1 Sr at 2.49 Å
O ×4 at 0.8367 0.7075 0.0544; neighbours 1 V at 1.69 Å, 1 Mg at 2.09 Å, 1 Sr at 2.50 Å
O ×4 at 0.5623 0.8750 0.1242; neighbours 1 Mg at 1.99 Å, 2 Sr at 2.56–2.70 Å
O ×4 at 0.3737 0.9205 0.9066; neighbours 1 O at 1.20 Å, 2 Sr at 2.78–3.20 Å
O ×4 at 0.2611 0.9443 0.9764; neighbours 1 O at 1.20 Å, 2 Sr at 3.09–3.17 Å
Volume 283.3 Å³ per formula unit, formation energy -4879 kJ/mol


Relaxed crystal structures (±0.03 eV per atom)

SrMgVO3
Space group Imm2 (No. 44), 12 atoms in the conventional cell
Cell: a = 3.235 Å, b = 4.186 Å, c = 10.788 Å
Sr ×2 at 0.0000 0.0000 0.6671; neighbours 8 O at 2.58–2.68 Å
Mg ×2 at 0.5000 0.5000 0.8556; neighbours 5 O at 2.00–2.09 Å
V ×2 at 0.5000 0.5000 0.4847; neighbours 5 O at 2.00–2.15 Å
O ×2 at 0.5000 0.0000 0.8538; neighbours 2 Mg at 2.09 Å, 2 V at 2.15 Å, 2 Sr at 2.58 Å
O ×2 at 0.5000 0.0000 0.4688; neighbours 2 Mg at 2.03 Å, 2 V at 2.10 Å, 2 Sr at 2.68 Å
O ×2 at 0.5000 0.5000 0.6697; neighbours 1 V at 2.00 Å, 1 Mg at 2.00 Å, 4 Sr at 2.65 Å
Volume 73.0 Å³ per formula unit, formation energy -15.90 eV per formula unit

---

Sr2MgW2O8
Space group C2 (No. 5), 26 atoms in the conventional cell
Cell: a = 7.013 Å, b = 14.482 Å, c = 5.310 Å, β = 130.44 °
Sr ×2 at 0.5000 0.4147 0.0000; neighbours 6 O at 2.38–2.51 Å
Sr ×2 at 0.5000 0.6062 0.5000; neighbours 6 O at 2.40–2.68 Å
Mg ×2 at 0.5000 0.2702 0.5000; neighbours 4 O at 1.95 Å
W ×2 at 0.0000 0.4331 0.0000; neighbours 6 O at 1.89–2.25 Å
W ×2 at 0.0000 0.5731 0.5000; neighbours 6 O at 1.90–2.18 Å
O ×4 at 0.1694 0.6695 0.4705; neighbours 1 W at 1.90 Å, 1 Mg at 1.95 Å, 1 Sr at 2.40 Å
O ×4 at 0.7906 0.4742 0.5487; neighbours 2 W at 1.92–2.18 Å, 2 Sr at 2.38–2.68 Å
O ×4 at 0.2468 0.3467 0.1154; neighbours 1 W at 1.89 Å, 1 Mg at 1.96 Å, 1 Sr at 2.43 Å
O ×4 at 0.7816 0.5343 0.0478; neighbours 2 W at 1.91–2.25 Å, 2 Sr at 2.45–2.51 Å
Volume 205.2 Å³ per formula unit, formation energy -33.36 eV per formula unit

---

Sr6MgW4O18
Space group P1 (No. 1), 29 atoms in the conventional cell
Cell: a = 7.042 Å, b = 7.062 Å, c = 8.761 Å, α = 79.92 °, β = 78.59 °, γ = 87.01 °
Sr ×1 at 0.8852 0.5517 0.3305; neighbours 8 O at 2.38–3.12 Å
Sr ×1 at 0.3363 0.7938 0.0653; neighbours 8 O at 2.42–2.93 Å
Sr ×1 at 0.7345 0.0409 0.2437; neighbours 8 O at 2.37–3.25 Å
Sr ×1 at 0.2115 0.8938 0.4938; neighbours 8 O at 2.41–3.33 Å
Sr ×1 at 0.5643 0.1914 0.7166; neighbours 6 O at 2.40–2.65 Å
Sr ×1 at 0.0699 0.3593 0.7820; neighbours 8 O at 2.55–3.21 Å
Mg ×1 at 0.6645 0.4638 0.0884; neighbours 5 O at 1.91–2.21 Å
W ×1 at 0.8531 0.8230 0.8870; neighbours 6 O at 1.75–2.26 Å
W ×1 at 0.3263 0.3430 0.3537; neighbours 6 O at 1.82–2.16 Å, 1 W at 2.56 Å
W ×1 at 0.1792 0.2097 0.1505; neighbours 6 O at 1.87–2.11 Å, 1 W at 2.56 Å
W ×1 at 0.6356 0.6604 0.6765; neighbours 6 O at 1.78–2.24 Å
O ×1 at 0.9621 0.3517 0.0990; neighbours 1 W at 1.87 Å, 1 Mg at 2.21 Å, 3 Sr at 2.62–2.75 Å
O ×1 at 0.7110 0.7442 0.0990; neighbours 1 W at 1.93 Å, 1 Mg at 2.04 Å, 3 Sr at 2.66–2.71 Å
O ×1 at 0.9019 0.8264 0.6662; neighbours 2 W at 1.89–2.24 Å, 1 Sr at 2.41 Å
O ×1 at 0.6098 0.3580 0.3205; neighbours 1 W at 1.97 Å, 1 Mg at 2.01 Å, 2 Sr at 2.45–2.52 Å
O ×1 at 0.3826 0.4314 0.1053; neighbours 1 Mg at 1.98 Å, 2 W at 2.11 Å, 1 Sr at 2.53 Å
O ×1 at 0.3936 0.0804 0.2568; neighbours 2 W at 2.02–2.16 Å, 3 Sr at 2.38–2.93 Å
O ×1 at 0.6297 0.8020 0.4835; neighbours 1 W at 1.81 Å, 3 Sr at 2.47–2.97 Å
O ×1 at 0.7953 0.4629 0.6092; neighbours 1 W at 1.85 Å, 3 Sr at 2.38–2.68 Å
O ×1 at 0.8275 0.0790 0.8937; neighbours 1 W at 1.82 Å, 3 Sr at 2.61–2.97 Å
O ×1 at 0.0690 0.9557 0.2125; neighbours 1 W at 1.94 Å, 4 Sr at 2.37–3.12 Å
O ×1 at 0.2292 0.5837 0.3738; neighbours 1 W at 1.82 Å, 3 Sr at 2.55–2.83 Å
O ×1 at 0.7635 0.5539 0.8695; neighbours 1 Mg at 1.91 Å, 2 W at 2.07 Å, 1 Sr at 2.56 Å
O ×1 at 0.3159 0.2020 0.5637; neighbours 1 W at 1.92 Å, 3 Sr at 2.40–2.67 Å
O ×1 at 0.5620 0.8473 0.8127; neighbours 2 W at 1.92–2.26 Å, 2 Sr at 2.43 Å
O ×1 at 0.4111 0.5402 0.7181; neighbours 1 W at 1.78 Å, 3 Sr at 2.64–3.33 Å
O ×1 at 0.0606 0.2284 0.3853; neighbours 2 W at 2.03–2.09 Å, 3 Sr at 2.55–3.25 Å
O ×1 at 0.2900 0.1541 0.9467; neighbours 1 W at 1.90 Å, 3 Sr at 2.49–2.60 Å
O ×1 at 0.0890 0.7535 0.9124; neighbours 1 W at 1.75 Å, 2 Sr at 2.45–3.21 Å
Volume 420.4 Å³ per formula unit, formation energy -81.15 eV per formula unit